## Relaxed crystal structure (calculated, machine-learned potential, ±5 kJ/mol per atom)

Er2OsC2
Space group Pnma (No. 62), 20 atoms in the conventional cell
Cell: a = 6.393 Å, b = 5.011 Å, c = 9.633 Å
Er ×4 at 0.1794 0.2500 0.0548; neighbours 5 C at 2.44–2.51 Å, 5 Os at 3.03–3.53 Å, 8 Er at 3.39–3.59 Å
Er ×4 at 0.0293 0.2500 0.7173; neighbours 4 C at 2.46–2.53 Å, 5 Os at 3.08–3.58 Å, 8 Er at 3.26–3.59 Å
Os ×4 at 0.2191 0.2500 0.3677; neighbours 3 C at 1.94–1.99 Å, 10 Er at 3.03–3.58 Å
C ×4 at 0.9545 0.2500 0.2588; neighbours 2 Os at 1.94–1.99 Å, 4 Er at 2.44–2.52 Å
C ×4 at 0.3285 0.2500 0.5569; neighbours 1 Os at 1.95 Å, 5 Er at 2.46–2.53 Å
Volume 77.1 Å³ per formula unit, formation energy -229 kJ/mol